# Polymorphs of Nb2TcRe (calculated, ±3 kJ/mol)

1) Fm-3m, 63.8 Å³ per formula unit, energy above the lowest 0.0 kJ/mol; a = 6.344 Å
   Nb (0.250, 0.750, 0.750): 4 Re at 2.75 Å, 4 Tc at 2.75 Å, 6 Nb at 3.17 Å
   Re (0.500, 0.000, 0.000): 8 Nb at 2.75 Å, 6 Tc at 3.17 Å
   Tc (0.500, 0.000, 0.500): 8 Nb at 2.75 Å, 6 Re at 3.17 Å
2) Imm2, 63.9 Å³ per formula unit, energy above the lowest 45.3 kJ/mol; a = 3.171 Å, b = 4.465 Å, c = 9.030 Å
   Nb (0.500, 0.000, 0.002): 4 Tc at 2.74 Å, 4 Re at 2.74–3.19 Å, 6 Nb at 2.80–3.17 Å
   Nb (0.500, 0.500, 0.247): 4 Re at 2.74 Å, 4 Tc at 2.74–3.19 Å, 6 Nb at 2.80–3.17 Å
   Re (0.000, 0.000, 0.250): 8 Nb at 2.74–3.19 Å, 4 Tc at 2.76–3.18 Å, 2 Re at 3.17 Å
   Tc (0.000, 0.500, 1.000): 8 Nb at 2.74–3.19 Å, 4 Re at 2.76–3.18 Å, 2 Tc at 3.17 Å

---

# Polymorphs of Ta2TcRu (±7 meV/atom)

a) P4/mmm, 62.6 Å³ per formula unit, energy above the lowest 0 meV/atom
   Ta: 4 Tc at 2.73 Å, 4 Ru at 2.73 Å, 6 Ta at 3.14–3.17 Å
   Tc: 8 Ta at 2.73 Å, 4 Ru at 3.14 Å, 2 Tc at 3.17 Å
   Ru: 8 Ta at 2.73 Å, 4 Tc at 3.14 Å, 2 Ru at 3.17 Å

b) Fm-3m, 62.6 Å³ per formula unit, energy above the lowest 0 meV/atom
   Ta: 4 Ru at 2.73 Å, 4 Tc at 2.73 Å, 6 Ta at 3.15 Å
   Tc: 8 Ta at 2.73 Å, 6 Ru at 3.15 Å
   Ru: 8 Ta at 2.73 Å, 6 Tc at 3.15 Å

---

# Lowest-energy products of mixtures of solids, 0 K

TcS2 + As2S3: no products of lower energy found

ErF3 + Ce -> Er + CeF3
Formation energies (eV): ErF3 -17.69; Ce 0.00; Er 0.00; CeF3 -17.72.
ΔE = 1×(0.00) + 1×(-17.72) − 1×(-17.69) − 1×(0.00) = -0.03 ± 0.1 eV

CoCl2 + CCl3: no products of lower energy found

2 PrF3 + 3 Ba -> 2 Pr + 3 BaF2
Formation energies (eV): PrF3 -17.618; Ba 0.000; Pr 0.000; BaF2 -12.581.
ΔE = 2×(0.000) + 3×(-12.581) − 2×(-17.618) − 3×(0.000) ≈ -2.51 ± 0.2 eV

Ga2S3 + 2 CuS -> S + 2 CuGaS2
Formation energies (eV): Ga2S3 -4.34; CuS -0.56; S 0.00; CuGaS2 -3.12.
ΔE = 1×(0.00) + 2×(-3.12) − 1×(-4.34) − 2×(-0.56) = -0.78 ± 0.3 eV

ZnBr2 + PmBr3: no products of lower energy found